## Crystal structure (computed, machine-learned potential, ±0.05 eV/atom)

Mg4Si7
Space group P1 (No. 1), 22 atoms in the conventional cell
Cell: a = 4.067 Å, b = 8.300 Å, c = 12.350 Å, α = 83.86 °, β = 83.57 °, γ = 88.05 °
Mg ×1 at 0.1534 0.9261 0.0232; neighbours 9 Si at 2.65–3.10 Å
Mg ×1 at 0.2774 0.2873 0.4720; neighbours 4 Si at 2.66–2.84 Å, 3 Mg at 3.19–3.34 Å
Mg ×1 at 0.7341 0.2063 0.6811; neighbours 6 Si at 2.65–3.10 Å, 3 Mg at 3.23–3.34 Å
Mg ×1 at 0.7920 0.6242 0.3398; neighbours 6 Si at 2.65–3.01 Å, 4 Mg at 3.06–3.19 Å
Mg ×1 at 0.3543 0.4641 0.1944; neighbours 7 Si at 2.70–2.96 Å, 2 Mg at 3.09 Å
Mg ×1 at 0.1967 0.6786 0.7885; neighbours 7 Si at 2.72–3.07 Å, 2 Mg at 3.22–3.39 Å
Mg ×1 at 0.7367 0.5940 0.5904; neighbours 5 Si at 2.65–2.98 Å, 4 Mg at 3.06–3.39 Å
Mg ×1 at 0.7346 0.9908 0.3974; neighbours 8 Si at 2.70–3.09 Å, 2 Mg at 3.19 Å
Si ×1 at 0.6567 0.2128 0.0993; neighbours 3 Si at 2.36–2.45 Å, 1 Mg at 2.70 Å
Si ×1 at 0.5374 0.6399 0.9762; neighbours 4 Si at 2.42–2.50 Å, 3 Mg at 2.82–2.96 Å
Si ×1 at 0.7171 0.8888 0.8639; neighbours 3 Si at 2.34–2.45 Å, 4 Mg at 2.72–3.07 Å
Si ×1 at 0.0289 0.4729 0.9992; neighbours 3 Si at 2.39–2.50 Å, 2 Mg at 2.87–2.98 Å
Si ×1 at 0.2400 0.7480 0.4499; neighbours 2 Si at 2.41–2.45 Å, 6 Mg at 2.69–2.98 Å
Si ×1 at 0.2274 0.9629 0.5716; neighbours 3 Si at 2.44–2.47 Å, 4 Mg at 2.81–3.10 Å
Si ×1 at 0.1463 0.2985 0.8576; neighbours 4 Si at 2.39–2.45 Å, 1 Mg at 3.07 Å
Si ×1 at 0.6778 0.7512 0.1387; neighbours 2 Si at 2.35–2.43 Å, 4 Mg at 2.65–2.95 Å
Si ×1 at 0.1216 0.1354 0.2000; neighbours 4 Si at 2.37–2.45 Å, 3 Mg at 2.91 Å
Si ×1 at 0.6309 0.1538 0.9175; neighbours 4 Si at 2.36–2.45 Å, 3 Mg at 2.86–3.10 Å
Si ×1 at 0.2233 0.4131 0.6711; neighbours 1 Si at 2.39 Å, 6 Mg at 2.65–2.76 Å
Si ×1 at 0.8353 0.3068 0.3275; neighbours 1 Si at 2.41 Å, 6 Mg at 2.65–2.88 Å
Si ×1 at 0.2790 0.8664 0.2618; neighbours 3 Si at 2.35–2.41 Å, 5 Mg at 2.86–3.03 Å
Si ×1 at 0.7029 0.8817 0.6753; neighbours 3 Si at 2.34–2.47 Å, 4 Mg at 2.70–2.95 Å
Volume 205.9 Å³ per formula unit, formation energy 0.145 eV/atom